Crystal structures of ZnP2 (calculated, ±1.9 kJ/mol)

a) P4_12_12, 59.2 Å³ per formula unit, relative energy 1.4 kJ/mol
   Zn: 4 P at 2.35–2.40 Å
   P: 2 P at 2.17–2.21 Å, 2 Zn at 2.35–2.40 Å
   P: 2 P at 2.17–2.21 Å, 2 Zn at 2.39 Å

b) P2_1/c, 59.2 Å³ per formula unit, relative energy 0.0 kJ/mol
   Zn: 4 P at 2.35–2.43 Å
   Zn: 4 P at 2.33–2.39 Å
   P: 2 P at 2.18 Å, 2 Zn at 2.33 Å
   P: 2 P at 2.18–2.21 Å, 2 Zn at 2.37–2.42 Å
   P: 2 P at 2.21 Å, 2 Zn at 2.35–2.41 Å
   P: 2 P at 2.19–2.21 Å, 2 Zn at 2.39–2.43 Å

c) P4_32_12, 59.2 Å³ per formula unit, relative energy 1.4 kJ/mol
   Zn: 4 P at 2.35–2.40 Å
   P: 2 P at 2.17–2.21 Å, 2 Zn at 2.39 Å
   P: 2 P at 2.17–2.21 Å, 2 Zn at 2.35–2.40 Å


ZnRPO in R-3m (No. 166): R = Pr, Nd, Sm, Gd and Dy (±0.03 eV per atom)

compound: ZnPrPO, ZnNdPO, ZnSmPO, ZnGdPO, ZnDyPO
a (Å): 3.974, 3.956, 3.928, 3.905, 3.877
c (Å): 30.910, 30.801, 30.555, 30.403, 30.126
volume per formula unit (Å³): 70.5, 69.6, 68.0, 66.9, 65.4
R–O distance (Å): 2.36, 2.34, 2.31, 2.28, 2.25
formation energy (eV per formula unit): -8.27, -8.29, -8.24, -8.29, -8.33


GZn3P3 in P6_3/mmc (No. 194): G = La, Ce, Pr, Nd, Sm, Tb, Dy, Ho and Er (±0.05 eV per atom)

{"compound": "LaZn3P3", "a (Å)": "4.056", "c (Å)": "20.160", "volume per formula unit (Å³)": "143.6", "G–P distance (Å)": "2.95", "energy of formation (eV per formula unit)": "-5.04"}
{"compound": "CeZn3P3", "a (Å)": "4.037", "c (Å)": "20.030", "volume per formula unit (Å³)": "141.4", "G–P distance (Å)": "2.91", "energy of formation (eV per formula unit)": "-5.07"}
{"compound": "PrZn3P3", "a (Å)": "4.028", "c (Å)": "19.959", "volume per formula unit (Å³)": "140.2", "G–P distance (Å)": "2.90", "energy of formation (eV per formula unit)": "-5.06"}
{"compound": "NdZn3P3", "a (Å)": "4.020", "c (Å)": "19.913", "volume per formula unit (Å³)": "139.3", "G–P distance (Å)": "2.88", "energy of formation (eV per formula unit)": "-5.07"}
{"compound": "SmZn3P3", "a (Å)": "4.006", "c (Å)": "19.848", "volume per formula unit (Å³)": "137.9", "G–P distance (Å)": "2.86", "energy of formation (eV per formula unit)": "-5.06"}
{"compound": "TbZn3P3", "a (Å)": "3.983", "c (Å)": "19.775", "volume per formula unit (Å³)": "135.9", "G–P distance (Å)": "2.83", "energy of formation (eV per formula unit)": "-5.07"}
{"compound": "DyZn3P3", "a (Å)": "3.981", "c (Å)": "19.737", "volume per formula unit (Å³)": "135.5", "G–P distance (Å)": "2.82", "energy of formation (eV per formula unit)": "-5.08"}
{"compound": "HoZn3P3", "a (Å)": "3.976", "c (Å)": "19.702", "volume per formula unit (Å³)": "134.9", "G–P distance (Å)": "2.81", "energy of formation (eV per formula unit)": "-5.08"}
{"compound": "ErZn3P3", "a (Å)": "3.971", "c (Å)": "19.687", "volume per formula unit (Å³)": "134.4", "G–P distance (Å)": "2.81", "energy of formation (eV per formula unit)": "-5.07"}


Relaxed crystal structures (±6 kJ/mol per atom)

### Zn3P2
Space group Pn-3m (No. 224), 10 atoms in the conventional cell, origin choice 2
Cell: a = 5.672 Å
Zn ×6 at 0.2500 0.7500 0.2500
P ×4 at 0.0000 0.5000 0.5000
Volume 91.3 Å³ per formula unit, formation energy -27 kJ/mol

### ZnP2
Space group P4_32_12 (No. 96), 24 atoms in the conventional cell
Cell: a = 5.057 Å, c = 18.506 Å
Zn ×8 at 0.3468 0.8641 0.4498
P ×8 at 0.9911 0.0181 0.3760
P ×8 at 0.8010 0.3181 0.0597
Volume 59.2 Å³ per formula unit, formation energy -84 kJ/mol

### ZnP2
Space group P2_1/c (No. 14), 24 atoms in the conventional cell
Cell: a = 8.727 Å, b = 7.339 Å, c = 7.559 Å, β = 102.67 °
Zn ×4 at 0.1111 0.0881 0.5305
Zn ×4 at 0.4197 0.7381 0.8548
P ×4 at 0.8850 0.9161 0.9732
P ×4 at 0.7356 0.5128 0.6779
P ×4 at 0.2546 0.4815 0.8079
P ×4 at 0.5823 0.7526 0.6460
Volume 59.1 Å³ per formula unit, formation energy -21 kJ/mol

### Zr7P4
Space group C2/m (No. 12), 44 atoms in the conventional cell
Cell: a = 15.732 Å, b = 3.596 Å, c = 14.702 Å, β = 104.73 °
Zr ×4 at 0.6603 0.0000 0.4695
Zr ×4 at 0.5036 0.5000 0.1675
Zr ×4 at 0.8237 0.0000 0.9582
Zr ×4 at 0.9315 0.5000 0.3323
Zr ×2 at 0.5000 0.5000 0.5000
Zr ×4 at 0.7047 0.5000 0.2967
Zr ×4 at 0.6957 0.5000 0.8101
Zr ×2 at 0.0000 0.5000 0.0000
P ×4 at 0.8738 0.5000 0.1007
P ×4 at 0.5628 0.5000 0.3525
P ×4 at 0.6300 0.0000 0.1598
P ×4 at 0.6775 0.5000 0.6111
Volume 201.1 Å³ per formula unit, formation energy -1369 kJ/mol

### Zr14P9
Space group Pnnm (No. 58), 92 atoms in the conventional cell
Cell: a = 16.666 Å, b = 27.511 Å, c = 3.664 Å
Zr ×4 at 0.4869 0.1965 0.5000
Zr ×4 at 0.9020 0.3946 0.5000
Zr ×4 at 0.8631 0.1471 0.5000
Zr ×4 at 0.2019 0.3582 0.5000
Zr ×4 at 0.6988 0.0092 0.0000
Zr ×4 at 0.7540 0.9160 0.5000
Zr ×4 at 0.2337 0.1878 0.0000
Zr ×4 at 0.3338 0.2623 0.5000
Zr ×4 at 0.0205 0.1771 0.0000
Zr ×4 at 0.4485 0.5801 0.0000
Zr ×4 at 0.8633 0.0313 0.5000
Zr ×4 at 0.9317 0.5761 0.0000
Zr ×2 at 0.5000 0.5000 0.5000
Zr ×4 at 0.1195 0.2558 0.5000
Zr ×2 at 0.0000 0.5000 0.5000
P ×4 at 0.6030 0.9667 0.5000
P ×4 at 0.0494 0.3568 0.5000
P ×4 at 0.2704 0.9226 0.5000
P ×4 at 0.7272 0.2139 0.5000
P ×4 at 0.8662 0.8419 0.5000
P ×4 at 0.3421 0.1653 0.5000
P ×4 at 0.1551 0.0378 0.0000
P ×4 at 0.4373 0.4082 0.5000
P ×4 at 0.0464 0.7671 0.5000
Volume 420.0 Å³ per formula unit, formation energy -3022 kJ/mol

### ZrP3
Space group Pm (No. 6), 4 atoms in the conventional cell
Cell: a = 3.646 Å, b = 3.720 Å, c = 5.161 Å, β = 110.28 °
Zr ×1 at 0.9949 0.0000 0.9103
P ×1 at 0.6605 0.5000 0.5163
P ×1 at 0.2681 0.0000 0.4954
P ×1 at 0.5766 0.5000 0.0781
Volume 65.7 Å³ per formula unit, formation energy -284 kJ/mol

### PaPd2Sn
Space group Fm-3m (No. 225), 16 atoms in the conventional cell
Cell: a = 6.773 Å
Pa ×4 at 0.5000 0.0000 0.0000
Sn ×4 at 0.0000 0.0000 0.0000
Pd ×8 at 0.2500 0.7500 0.7500
Volume 77.7 Å³ per formula unit, formation energy -292 kJ/mol

### Pr3Pa
Space group P6_3/mmc (No. 194), 8 atoms in the conventional cell
Cell: a = 7.019 Å, c = 5.785 Å
Pr ×6 at 0.1706 0.3412 0.2500
Pa ×2 at 0.3333 0.6667 0.7500
Volume 123.4 Å³ per formula unit, formation energy 81 kJ/mol


Reactions of solids, 0 K

3 ZnS + 2 ScI3 ⟶ 3 ZnI2 + Sc2S3
Formation energies (kJ/mol): ZnS -202; ScI3 -501; ZnI2 -217; Sc2S3 -1068.
ΔE = 3×(-217) + 1×(-1068) − 3×(-202) − 2×(-501) = -111 ± 30 kJ/mol

Ca3N2 + 3 ZnS ⟶ 3 CaS + Zn3N2
Formation energies (kJ/mol): Ca3N2 -406.8; ZnS -201.9; CaS -475.2; Zn3N2 -23.1.
ΔE = 3×(-475.2) + 1×(-23.1) − 1×(-406.8) − 3×(-201.9) ≈ -436 ± 40 kJ/mol

4 GdN + 3 ZrCl4 ⟶ 4 GdCl3 + Zr3N4
Formation energies (kJ/mol): GdN -337.3; ZrCl4 -988.4; GdCl3 -1015.7; Zr3N4 -1137.0.
ΔE = 4×(-1015.7) + 1×(-1137.0) − 4×(-337.3) − 3×(-988.4) ≈ -885 ± 80 kJ/mol

Mg3N2 + Lu2Se3 ⟶ 3 MgSe + 2 LuN
Formation energies (kJ/mol): Mg3N2 -437.5; Lu2Se3 -1022.5; MgSe -293.7; LuN -386.6.
ΔE = 3×(-293.7) + 2×(-386.6) − 1×(-437.5) − 1×(-1022.5) ≈ -194 ± 30 kJ/mol


Relaxed crystal structures (±3 kJ/mol per atom)

ZnS
Space group P1 (No. 1), 100 atoms in the conventional cell
Cell: a = 12.376 Å, b = 12.837 Å, c = 13.604 Å, α = 91.38 °, β = 92.03 °, γ = 96.02 °
Zn: neighbours 0 to 5 S at 2.20–2.76 Å, 0 to 1 Zn at 2.34–2.48 Å
S: neighbours 1 to 5 Zn at 2.20–2.76 Å, 0 to 2 S at 2.05–2.10 Å
Volume 42.9 Å³ per formula unit, formation energy -113 kJ/mol

ZnS
Space group R3m (No. 160), 18 atoms in the conventional cell
Cell: a = 3.814 Å, c = 28.097 Å
Zn ×3 at 0.0000 0.0000 0.0000; neighbours 4 S at 2.34 Å
Zn ×3 at 0.0000 0.0000 0.2222; neighbours 4 S at 2.34 Å
Zn ×3 at 0.3333 0.6667 0.1112; neighbours 4 S at 2.34 Å
S ×3 at 0.0000 0.0000 0.0833; neighbours 4 Zn at 2.34 Å
S ×3 at 0.3333 0.6667 0.1945; neighbours 4 Zn at 2.34 Å
S ×3 at 0.0000 0.0000 0.3055; neighbours 4 Zn at 2.34 Å
Volume 39.3 Å³ per formula unit, formation energy -202 kJ/mol

ZnS
Space group P1 (No. 1), 100 atoms in the conventional cell
Cell: a = 12.455 Å, b = 12.887 Å, c = 13.163 Å, α = 89.52 °, β = 85.89 °, γ = 78.76 °
Zn: neighbours 2 to 4 S at 2.23–2.75 Å, 0 to 2 Zn at 2.39–2.49 Å
S: neighbours 1 to 5 Zn at 2.23–2.75 Å, 0 to 2 S at 2.08–2.12 Å
Volume 41.3 Å³ per formula unit, formation energy -122 kJ/mol

ZnS
Space group P1 (No. 1), 100 atoms in the conventional cell
Cell: a = 12.575 Å, b = 12.962 Å, c = 13.317 Å, α = 88.33 °, β = 84.51 °, γ = 82.30 °
Zn: neighbours 1 to 4 S at 2.19–2.81 Å, 0 to 2 Zn at 2.40–2.47 Å
S: neighbours 1 to 5 Zn at 2.19–2.81 Å, 0 to 2 S at 2.09–2.11 Å
Volume 42.8 Å³ per formula unit, formation energy -113 kJ/mol

ZnS
Space group P1 (No. 1), 100 atoms in the conventional cell
Cell: a = 12.391 Å, b = 12.904 Å, c = 13.670 Å, α = 96.52 °, β = 90.70 °, γ = 91.27 °
Zn: neighbours 2 to 4 S at 2.19–2.83 Å, 0 to 2 Zn at 2.38–2.48 Å
S: neighbours 2 to 5 Zn at 2.19–2.83 Å, 0 to 1 S at 2.07–2.13 Å
Volume 43.4 Å³ per formula unit, formation energy -121 kJ/mol

ZnS
Space group P1 (No. 1), 100 atoms in the conventional cell
Cell: a = 12.702 Å, b = 13.357 Å, c = 13.404 Å, α = 96.12 °, β = 97.10 °, γ = 92.60 °
Zn: neighbours 1 to 5 S at 2.20–2.81 Å, 0 to 2 Zn at 2.34–2.48 Å
S: neighbours 1 to 5 Zn at 2.20–2.81 Å, 0 to 2 S at 2.07–2.12 Å
Volume 44.8 Å³ per formula unit, formation energy -104 kJ/mol